Polymorphs of NaAlF4 (calculated, from a machine-learned potential, ±7 meV/atom)

1) P4/mmm, 76.5 Å³ per formula unit, relative energy 119 meV/atom
   Na: 8 F at 2.81 Å
   Al: 6 F at 1.77 Å
   F: 2 Al at 1.78 Å
   F: 1 Al at 1.77 Å, 4 Na at 2.81 Å
2) Cmcm, 70.1 Å³ per formula unit, relative energy 0 meV/atom
   Na: 6 F at 2.30–2.36 Å
   Al: 6 F at 1.77–1.82 Å
   F: 1 Al at 1.77 Å, 3 Na at 2.30–2.36 Å
   F: 2 Al at 1.82 Å
   F: 2 Al at 1.80 Å